Relaxed crystal structures (computed, ±0.05 eV per atom)

### Ce3SiCl5O4
Space group Pna2_1 (No. 33), 52 atoms in the conventional cell
Cell: a = 16.016 Å, b = 14.048 Å, c = 4.200 Å
Ce ×4 at 0.1262 0.5840 0.7397; neighbours 3 O at 2.31–2.65 Å, 7 Cl at 2.88–3.29 Å
Ce ×4 at 0.3737 0.4294 0.7419; neighbours 3 O at 2.30–2.61 Å, 7 Cl at 2.86–3.42 Å
Ce ×4 at 0.3683 0.7520 0.7405; neighbours 3 O at 2.29–2.60 Å, 7 Cl at 2.93–3.27 Å
Si ×4 at 0.2097 0.0898 0.6706; neighbours 4 O at 1.62–1.65 Å
Cl ×4 at 0.4787 0.2172 0.7457; neighbours 5 Ce at 3.24–3.42 Å
Cl ×4 at 0.4883 0.5946 0.7452; neighbours 4 Ce at 2.93–3.08 Å
Cl ×4 at 0.1805 0.7790 0.7451; neighbours 4 Ce at 2.88–3.11 Å
Cl ×4 at 0.1979 0.3937 0.7443; neighbours 4 Ce at 2.86–3.09 Å
Cl ×4 at 0.4448 0.9444 0.7436; neighbours 4 Ce at 2.93–3.10 Å
O ×4 at 0.3089 0.0908 0.7500; neighbours 1 Si at 1.62 Å, 2 Ce at 2.31–2.38 Å
O ×4 at 0.1595 0.9923 0.7521; neighbours 1 Si at 1.62 Å, 2 Ce at 2.30–2.38 Å
O ×4 at 0.1593 0.1874 0.7506; neighbours 1 Si at 1.63 Å, 2 Ce at 2.29–2.37 Å
O ×4 at 0.2913 0.5895 0.7787; neighbours 1 Si at 1.65 Å, 3 Ce at 2.60–2.65 Å
Volume 236.3 Å³ per formula unit, formation energy -41.58 eV per formula unit

### Li2CrFeAs2
Space group P-4m2 (No. 115), 6 atoms in the conventional cell
Cell: a = 4.035 Å, c = 6.088 Å
Li ×1 at 0.5000 0.5000 0.5000; neighbours 4 As at 2.58 Å, 4 Li at 2.85 Å, 2 Cr at 3.04 Å
Li ×1 at 0.0000 0.0000 0.5000; neighbours 4 As at 2.58 Å, 4 Li at 2.85 Å, 2 Fe at 3.04 Å
Cr ×1 at 0.5000 0.5000 0.0000; neighbours 4 As at 2.48 Å, 4 Fe at 2.85 Å, 2 Li at 3.04 Å
Fe ×1 at 0.0000 0.0000 0.0000; neighbours 4 As at 2.48 Å, 4 Cr at 2.85 Å, 2 Li at 3.04 Å
As ×2 at 0.5000 0.0000 0.7640; neighbours 2 Cr at 2.48 Å, 2 Fe at 2.48 Å, 4 Li at 2.58 Å
Volume 99.1 Å³ per formula unit, formation energy -2.29 eV per formula unit

### Mg2Sn
Space group Cm (No. 8), 12 atoms in the conventional cell
Cell: a = 11.413 Å, b = 3.348 Å, c = 7.427 Å, β = 93.59 °
Mg ×2 at 0.9972 0.0000 0.0107; neighbours 3 Sn at 2.91–3.01 Å, 9 Mg at 3.07–3.45 Å
Mg ×2 at 0.6219 0.0000 0.3343; neighbours 5 Sn at 2.98–3.18 Å, 5 Mg at 3.19–3.35 Å
Mg ×2 at 0.8713 0.5000 0.6406; neighbours 4 Sn at 2.96–3.11 Å, 6 Mg at 3.31–3.45 Å
Mg ×2 at 0.7287 0.0000 0.9437; neighbours 4 Sn at 2.99–3.02 Å, 8 Mg at 3.07–3.35 Å
Sn ×2 at 0.8462 0.5000 0.2415; neighbours 8 Mg at 2.96–3.18 Å, 2 Sn at 3.35 Å
Sn ×2 at 0.6002 0.5000 0.6626; neighbours 8 Mg at 2.91–3.11 Å, 2 Sn at 3.35 Å
Volume 70.8 Å³ per formula unit, formation energy -0.27 eV per formula unit

### In2Sn2SiS5O24
Space group P1 (No. 1), 102 atoms in the conventional cell
Cell: a = 8.476 Å, b = 8.515 Å, c = 22.375 Å, α = 89.37 °, β = 89.95 °, γ = 60.52 °
In: neighbours 6 O at 1.96–2.19 Å
Si: neighbours 4 O at 1.59–1.64 Å
Sn: neighbours 6 O at 1.89–2.13 Å
S: neighbours 4 O at 1.44–1.49 Å
O: neighbours 0 to 1 S at 1.44–1.49 Å, 0 to 1 In at 1.96–2.19 Å, 0 to 1 Sn at 1.89–2.13 Å, 0 to 1 Si at 1.59–1.64 Å
Volume 468.6 Å³ per formula unit, formation energy -59.93 eV per formula unit

### Rb2ZnCl4
Space group Pna2_1 (No. 33), 28 atoms in the conventional cell
Cell: a = 9.189 Å, b = 12.615 Å, c = 7.101 Å
Rb ×4 at 0.3737 0.4204 0.7482; neighbours 8 Cl at 3.26–3.60 Å
Rb ×4 at 0.9800 0.3233 0.2474; neighbours 9 Cl at 3.25–3.79 Å
Zn ×4 at 0.7752 0.4242 0.7494; neighbours 4 Cl at 2.25–2.27 Å
Cl ×4 at 0.3259 0.6518 0.5055; neighbours 1 Zn at 2.26 Å, 4 Rb at 3.29–3.43 Å
Cl ×4 at 0.3236 0.6540 0.9940; neighbours 1 Zn at 2.25 Å, 4 Rb at 3.30–3.45 Å
Cl ×4 at 0.5191 0.0872 0.7537; neighbours 1 Zn at 2.25 Å, 4 Rb at 3.26–3.79 Å
Cl ×4 at 0.3140 0.4076 0.2472; neighbours 1 Zn at 2.27 Å, 5 Rb at 3.25–3.60 Å
Volume 205.8 Å³ per formula unit, formation energy -13.89 eV per formula unit

### CeFeCu
Space group Imma (No. 74), 12 atoms in the conventional cell
Cell: a = 5.033 Å, b = 5.213 Å, c = 7.604 Å
Ce ×4 at 0.0000 0.7500 0.6302; neighbours 6 Fe at 3.00–3.10 Å, 6 Cu at 3.03–3.15 Å, 6 Ce at 3.11–5.03 Å
Fe ×4 at 0.5000 0.5000 0.5000; neighbours 2 Fe at 2.61 Å, 4 Cu at 2.63 Å, 6 Ce at 3.00–3.10 Å
Cu ×4 at 0.7500 0.2500 0.7500; neighbours 2 Cu at 2.52 Å, 4 Fe at 2.63 Å, 6 Ce at 3.03–3.15 Å
Volume 49.9 Å³ per formula unit, formation energy -0.06 eV per formula unit